# Relaxed crystal structure (calculated, machine-learned potential, ±0.05 eV/atom)

Ti3Fe5P4
Space group Pm (No. 6), 12 atoms in the conventional cell
Cell: a = 5.932 Å, b = 3.582 Å, c = 6.735 Å, β = 90.50 °
Ti ×1; neighbours 6 P at 2.52–3.26 Å, 8 Fe at 2.66–3.18 Å, 4 Ti at 3.02–3.58 Å
Ti ×1; neighbours 5 P at 2.49–2.56 Å, 8 Fe at 2.72–2.95 Å, 4 Ti at 3.12–3.58 Å
Ti ×1; neighbours 5 P at 2.54–2.57 Å, 6 Fe at 2.69–2.80 Å, 6 Ti at 3.02–3.58 Å
Fe ×1; neighbours 4 P at 2.25–2.31 Å, 3 Fe at 2.60–2.68 Å, 5 Ti at 2.74–2.77 Å
Fe ×1; neighbours 4 P at 2.23–2.27 Å, 3 Fe at 2.64–2.73 Å, 5 Ti at 2.66–2.76 Å
Fe ×1; neighbours 4 P at 2.21–2.24 Å, 4 Fe at 2.60–2.73 Å, 4 Ti at 2.72–2.80 Å
Fe ×1; neighbours 4 P at 2.20–2.28 Å, 4 Fe at 2.64–2.74 Å, 4 Ti at 2.68–2.72 Å
Fe ×1; neighbours 5 P at 2.43–2.53 Å, 6 Fe at 2.68–2.74 Å, 4 Ti at 2.95–3.18 Å
P ×1; neighbours 4 Fe at 2.24–2.27 Å, 5 Ti at 2.52–2.56 Å
P ×1; neighbours 5 Fe at 2.20–2.43 Å, 5 Ti at 2.53–3.26 Å
P ×1; neighbours 6 Fe at 2.21–2.49 Å, 3 Ti at 2.55 Å
P ×1; neighbours 6 Fe at 2.22–2.53 Å, 3 Ti at 2.49–2.55 Å
Volume 143.1 Å³ per formula unit, formation energy -0.885 eV/atom